## Cd3S3O20 polymorphs (computed, machine-learned potential, ±4 kcal/mol)

a) P-1, 364.1 Å³ per formula unit, energy above the lowest 0.0 kcal/mol; a = 8.825 Å, b = 9.105 Å, c = 9.544 Å, α = 88.9 °, β = 89.7 °, γ = 71.7 °
   Cd: 4 to 5 O at 2.14–2.43 Å
   S: 4 O at 1.45–1.51 Å
   O: 0 to 1 S at 1.45–1.51 Å, 0 to 2 Cd at 2.14–2.43 Å, 0 to 1 O at 1.20 Å
b) P1, 387.6 Å³ per formula unit, energy above the lowest 3.5 kcal/mol; a = 8.974 Å, b = 9.147 Å, c = 9.644 Å, α = 88.6 °, β = 79.1 °, γ = 85.9 °
   Cd: 4 to 5 O at 2.14–2.61 Å
   S: 4 O at 1.46–1.51 Å
   O: 0 to 1 S at 1.46–1.51 Å, 0 to 2 Cd at 2.14–2.61 Å, 0 to 1 O at 1.20 Å


## Cd4MnS5 polymorphs (±6 kJ/mol)

A) R3m, 242.2 Å³ per formula unit, energy above the lowest 4.2 kJ/mol
   Mn: 4 S at 2.43–2.47 Å
   Cd: 4 S at 2.52 Å
   S: 1 to 4 Cd at 2.52 Å, 0 to 3 Mn at 2.43–2.47 Å

B) Cm, 242.3 Å³ per formula unit, energy above the lowest 0.5 kJ/mol
   Mn: 4 S at 2.44–2.45 Å
   Cd: 4 S at 2.51–2.53 Å
   S: 0 to 2 Mn at 2.44–2.45 Å, 2 to 4 Cd at 2.51–2.53 Å

C) Cm, 242.3 Å³ per formula unit, energy above the lowest 0.0 kJ/mol
   Mn: 4 S at 2.44 Å
   Cd: 4 S at 2.51–2.53 Å
   S: 0 to 2 Mn at 2.44 Å, 2 to 4 Cd at 2.51–2.53 Å


## CdBi2GeO6 polymorphs (±7 meV/atom)

a) P2_1/c, 147.7 Å³ per formula unit, energy above the lowest 0 meV/atom; a = 10.129 Å, b = 5.575 Å, c = 14.429 Å, β = 133.5 °
   Cd: 6 O at 2.20–2.57 Å
   Ge: 4 O at 1.74–1.77 Å
   Bi: 5 O at 2.10–2.58 Å
   O: 1 to 2 Bi at 2.10–2.58 Å, 0 to 2 Cd at 2.20–2.57 Å, 0 to 1 Ge at 1.74–1.77 Å

b) Pbcn, 146.7 Å³ per formula unit, energy above the lowest 0 meV/atom; a = 10.466 Å, b = 10.049 Å, c = 5.579 Å
   Cd: 6 O at 2.21–2.57 Å
   Ge: 4 O at 1.75–1.76 Å
   Bi: 6 O at 2.13–2.84 Å
   O: 0 to 1 Ge at 1.75–1.76 Å, 2 Bi at 2.13–2.84 Å, 0 to 2 Cd at 2.21–2.57 Å